Polymorphs of SrP2O6 (computed, ±6 kJ/mol)

a) P2_1, 125.0 Å³ per formula unit, relative energy 11.8 kJ/mol
   Sr: 8 O at 2.48–3.03 Å
   P: 4 O at 1.48–1.59 Å
   O: 1 to 2 P at 1.48–1.59 Å, 0 to 2 Sr at 2.48–3.03 Å

b) P-1, 123.4 Å³ per formula unit, relative energy 15.5 kJ/mol
   Sr: 8 O at 2.49–3.37 Å
   P: 4 O at 1.47–1.63 Å
   O: 1 to 2 P at 1.47–1.63 Å, 0 to 2 Sr at 2.49–3.37 Å

c) P2_1/c, 122.5 Å³ per formula unit, relative energy 0.0 kJ/mol
   Sr: 8 O at 2.48–3.22 Å
   P: 4 O at 1.48–1.60 Å
   O: 1 to 2 P at 1.48–1.60 Å, 0 to 2 Sr at 2.48–3.22 Å

d) P2_1/c, 125.6 Å³ per formula unit, relative energy 6.9 kJ/mol
   Sr: 8 O at 2.43–2.89 Å
   P: 4 O at 1.47–1.63 Å
   O: 1 to 2 P at 1.47–1.63 Å, 0 to 2 Sr at 2.43–2.89 Å

---

SrJP2O7, J = Cr, Fe, Co, Ni, Cu and Zn, space group P2_1/c (No. 14) (±0.03 eV per atom)

compound	a (Å)	b (Å)	c (Å)	β (°)	volume per formula unit (Å³)	J–O distance (Å)	formation energy from the elements (eV per formula unit)
SrCrP2O7	5.388	8.282	13.576	113.0	139.4	1.99	−30.63
SrFeP2O7	5.342	8.226	13.690	112.7	138.8	1.98	−29.86
SrCoP2O7	5.304	8.209	13.687	112.7	137.5	1.98	−29.43
SrNiP2O7	5.250	8.223	13.597	112.5	135.6	1.97	−29.24
SrCuP2O7	5.357	8.105	13.452	112.8	134.6	1.91	−28.41
SrZnP2O7	5.301	8.167	13.720	112.5	137.2	1.97	−30.56

---

Polymorphs of Sr3P2 (±0.8 kcal/mol)

1) I-42d, 149.0 Å³ per formula unit, energy above the lowest 0.0 kcal/mol
   Sr: 5 P at 2.97–3.38 Å, 11 Sr at 3.48–4.64 Å
   Sr: 6 P at 3.00–3.72 Å, 11 Sr at 3.51–4.45 Å
   Sr: 5 P at 3.02–3.38 Å, 11 Sr at 3.38–4.66 Å
   P: 8 Sr at 3.00–3.38 Å
   P: 8 Sr at 3.05–3.44 Å
   P: 8 Sr at 2.97–3.72 Å
2) Immm, 185.2 Å³ per formula unit, energy above the lowest 11.6 kcal/mol
   Sr: 4 P at 3.00–3.04 Å, 11 Sr at 3.87–4.72 Å
   Sr: 4 P at 3.08 Å, 12 Sr at 4.11–4.72 Å
   P: 6 Sr at 3.00–3.08 Å

---

Polymorphs of LiSrP (±0.5 kcal/mol)

1) P-6m2, 66.1 Å³ per formula unit, relative energy 6.5 kcal/mol; a = 4.256 Å, c = 4.213 Å
   Sr (0.667, 0.333, 0.500): 6 P at 3.24 Å, 6 Li at 3.24 Å, 8 Sr at 4.21–4.26 Å
   Li (0.000, 0.000, 0.000): 3 P at 2.46 Å, 6 Sr at 3.24 Å
   P (0.333, 0.667, 0.000): 3 Li at 2.46 Å, 6 Sr at 3.24 Å

2) P6_3/mmc, 65.2 Å³ per formula unit, relative energy 0.0 kcal/mol; a = 4.346 Å, c = 7.976 Å
   Sr (0.000, 0.000, 0.000): 6 P at 3.21 Å, 6 Li at 3.21 Å, 8 Sr at 3.99–4.35 Å
   Li (0.333, 0.667, 0.250): 3 P at 2.51 Å, 6 Sr at 3.21 Å
   P (0.333, 0.667, 0.750): 3 Li at 2.51 Å, 6 Sr at 3.21 Å

---

Crystal structures (±0.7 kcal/mol per atom)

### SrP2O6
Space group P-1 (No. 2), 18 atoms in the conventional cell
Cell: a = 5.779 Å, b = 6.680 Å, c = 6.833 Å, α = 93.22 °, β = 92.16 °, γ = 110.14 °
Sr ×2 at 0.1707 0.3002 0.4385; neighbours 8 O at 2.49–3.37 Å
P ×2 at 0.3585 0.7274 0.8474; neighbours 4 O at 1.47–1.63 Å
P ×2 at 0.6376 0.1565 0.7344; neighbours 4 O at 1.49–1.60 Å
O ×2 at 0.1529 0.5773 0.7157; neighbours 1 P at 1.49 Å, 2 Sr at 2.51–2.60 Å
O ×2 at 0.6015 0.7025 0.8636; neighbours 1 P at 1.47 Å, 1 Sr at 2.49 Å
O ×2 at 0.2447 0.7410 0.0537; neighbours 2 P at 1.59 Å
O ×2 at 0.3940 0.9645 0.7780; neighbours 2 P at 1.60–1.63 Å, 1 Sr at 3.37 Å
O ×2 at 0.8205 0.0777 0.6378; neighbours 1 P at 1.49 Å, 2 Sr at 2.55 Å
O ×2 at 0.5541 0.3105 0.6286; neighbours 1 P at 1.49 Å, 2 Sr at 2.50–2.62 Å
Volume 123.4 Å³ per formula unit, formation energy −592 kcal/mol

### Sr4P2O
Space group I4/mmm (No. 139), 14 atoms in the conventional cell
Cell: a = 4.774 Å, c = 15.896 Å
Sr ×4 at 0.5000 0.5000 0.1751; neighbours 1 O at 2.78 Å, 5 P at 3.02–3.43 Å
Sr ×4 at 0.0000 0.5000 0.0000; neighbours 2 O at 2.39 Å, 4 P at 3.21 Å
P ×4 at 0.5000 0.5000 0.3649; neighbours 9 Sr at 3.02–3.43 Å
O ×2 at 0.5000 0.5000 0.0000; neighbours 6 Sr at 2.39–2.78 Å
Volume 181.1 Å³ per formula unit, formation energy −287 kcal/mol
Same arrangement of atoms: Sr4As2O, Eu4As2O, Ca4Sb2O, Ba4As2O

---

Polymorphs of SrP3 (±7 meV/atom)

a) C2/m, 86.8 Å³ per formula unit, energy above the lowest 0 meV/atom
   Sr: 9 P at 3.03–3.45 Å, 6 Sr at 3.88–4.74 Å
   Sr: 11 P at 3.04–3.53 Å, 4 Sr at 3.88–4.44 Å
   P: 2 P at 2.18 Å, 4 Sr at 3.03–3.45 Å
   P: 2 P at 2.20–2.24 Å, 4 Sr at 3.04–3.53 Å
   P: 3 P at 2.18–2.22 Å, 2 Sr at 3.14–3.42 Å
   P: 3 P at 2.20–2.22 Å, 2 Sr at 3.23–3.45 Å

b) C2/m, 86.0 Å³ per formula unit, energy above the lowest 2 meV/atom
   Sr: 10 P at 3.01–3.45 Å, 4 Sr at 3.90–4.06 Å
   P: 3 P at 2.20–2.25 Å, 2 Sr at 3.20–3.45 Å
   P: 2 P at 2.20–2.23 Å, 4 Sr at 3.01–3.42 Å